Reactions of SnSe2 with selenides of the alkali metals (computed, machine-learned potential, ±6 kcal/mol)

element: Na, K, Rb
reaction: Na2Se + 2 SnSe2 -> Na2Sn2Se5, K2Se + 2 SnSe2 -> K2Sn2Se5, Rb2Se + 2 SnSe2 -> Rb2Sn2Se5
reaction energy per formula unit formed (kcal/mol): −9, −28, −33
change in volume (%): 8.0, −0.4, −1.4

---

Reactions of Tb2Se3 with selenides of the alkali metals (±3 kcal/mol)

element: Li, Na, Rb
reaction: Li2Se + Tb2Se3 -> 2 LiTbSe2, Na2Se + Tb2Se3 -> 2 NaTbSe2, Rb2Se + Tb2Se3 -> 2 RbTbSe2
reaction energy per formula unit formed (kcal/mol): -4, -12, -17
change in volume (%): 5.2, 2.2, -2.1

---

Reactions of Cr2Se3 with selenides of group 12 (±20 kJ/mol)

| element | reaction | reaction energy per formula unit formed (kJ/mol) |
| --- | --- | --- |
| Zn | ZnSe + Cr2Se3 -> ZnCr2Se4 | -16 |
| Cd | CdSe + Cr2Se3 -> CdCr2Se4 | -12 |
| Hg | HgSe + Cr2Se3 -> HgCr2Se4 | -20 |

---

Reactions of BaSe with selenides of the 3d metals (±17 kJ/mol)

| element | reaction | energy per formula unit of product (kJ/mol) | change in volume (%) |
| --- | --- | --- | --- |
| Mn | MnSe + 2 BaSe -> Ba2MnSe3 | −21 | −1.4 |
| Fe | FeSe + 2 BaSe -> Ba2FeSe3 | −20 | −2.9 |
| Zn | ZnSe + 2 BaSe -> Ba2ZnSe3 | −5 | −6.6 |

---

Q2Se3 in Fddd (No. 70): Q = Eu, Ho, Er, Tm, Yb and Lu (±0.03 eV/atom)

compound  a (Å)  b (Å)   c (Å)   volume per formula unit (Å³)  formation energy from the elements (eV/atom)
Eu2Se3    8.326  11.621  24.743  149.6                         -1.749
Ho2Se3    8.151  11.398  24.257  140.9                         -2.151
Er2Se3    8.116  11.354  24.163  139.2                         -2.161
Tm2Se3    8.076  11.316  24.062  137.4                         -2.133
Yb2Se3    8.021  11.251  23.930  135.0                         -1.863
Lu2Se3    7.969  11.192  23.789  132.6                         -2.120

---

Reactions of Na2Se with selenides of group 14 (±30 kJ/mol)

element: Si, Ge, Sn
reaction: 2 SiSe2 + Na2Se ⟶ Na2Si2Se5, 2 GeSe2 + Na2Se ⟶ Na2Ge2Se5, 2 SnSe2 + Na2Se ⟶ Na2Sn2Se5
reaction energy per formula unit formed (kJ/mol): -83, -76, -40

---

LSe in Fm-3m (No. 225): L = La, Nd, Pm, Eu, Gd and Er (±0.03 eV/atom)

compound	a (Å)	formation energy (eV/atom)
LaSe	6.042	-2.212
NdSe	5.877	-2.162
PmSe	5.850	-2.182
EuSe	6.148	-2.366
GdSe	5.761	-2.056
ErSe	5.651	-1.999

---

Reactions of Li2Se with selenides of the lanthanides (±12 kJ/mol)

element,reaction,reaction energy per formula unit formed (kJ/mol)
Nd,Nd2Se3 + Li2Se ⟶ 2 LiNdSe2,7
Sm,Sm2Se3 + Li2Se ⟶ 2 LiSmSe2,1
Gd,Gd2Se3 + Li2Se ⟶ 2 LiGdSe2,−11
Tb,Tb2Se3 + Li2Se ⟶ 2 LiTbSe2,−16
Dy,Dy2Se3 + Li2Se ⟶ 2 LiDySe2,−20
Ho,Ho2Se3 + Li2Se ⟶ 2 LiHoSe2,−26
Er,Er2Se3 + Li2Se ⟶ 2 LiErSe2,−27

---

Reactions of Li2Se with selenides of the alkali metals (±2 kcal/mol)

- Na: reaction Na2Se + Li2Se → 2 NaLiSe, energy per formula unit of product -1 kcal/mol
- K: reaction K2Se + Li2Se → 2 KLiSe, energy per formula unit of product -4 kcal/mol
- Rb: reaction Rb2Se + Li2Se → 2 RbLiSe, energy per formula unit of product -3 kcal/mol

---

Reactions of MnSe with selenides of group 14 (±5 kcal/mol)

element: Si, Ge, Sn
reaction: SiSe2 + 2 MnSe -> Mn2SiSe4, GeSe2 + 2 MnSe -> Mn2GeSe4, SnSe2 + 2 MnSe -> Mn2SnSe4
energy per formula unit of product (kcal/mol): −6, −6, −1